Relaxed crystal structures (computed, ±3 kJ/mol per atom)

SiO2
Space group P2_13 (No. 198), 24 atoms in the conventional cell
Cell: a = 7.037 Å
Si ×4; neighbours 4 O at 1.59 Å
Si ×4; neighbours 4 O at 1.60 Å
O ×12; neighbours 2 Si at 1.61 Å
O ×4; neighbours 2 Si at 1.59 Å
Volume 43.6 Å³ per formula unit, formation energy −917 kJ/mol

---

BiBr3
Space group C2/m (No. 12), 16 atoms in the conventional cell
Cell: a = 7.080 Å, b = 12.245 Å, c = 6.732 Å, β = 110.51 °
Bi ×4; neighbours 6 Br at 2.86 Å
Br ×8; neighbours 2 Bi at 2.86 Å
Br ×4; neighbours 2 Bi at 2.87 Å
Volume 136.7 Å³ per formula unit, formation energy −258 kJ/mol

* * *

Relaxed crystal structure (±0.03 eV/atom)

### Al4Fe2Si5O18
Space group Cccm (No. 66), 116 atoms in the conventional cell
Cell: a = 9.791 Å, b = 17.225 Å, c = 9.276 Å
Al ×8 at 0.8065 0.0499 0.5000; neighbours 4 O at 1.71–1.77 Å
Al ×8 at 0.2500 0.2500 0.2500; neighbours 4 O at 1.75 Å
Fe ×8 at 0.0000 0.1626 0.2500; neighbours 6 O at 2.14 Å
Si ×8 at 0.2649 0.1347 0.5000; neighbours 4 O at 1.57–1.63 Å
Si ×8 at 0.4214 0.1907 0.0000; neighbours 4 O at 1.59–1.63 Å
Si ×4 at 0.5000 0.5000 0.2500; neighbours 4 O at 1.62 Å
O ×16 at 0.3961 0.2448 0.1422; neighbours 1 Si at 1.63 Å, 1 Al at 1.75 Å, 1 Fe at 2.14 Å
O ×16 at 0.1937 0.1732 0.3575; neighbours 1 Si at 1.63 Å, 1 Al at 1.75 Å, 1 Fe at 2.15 Å
O ×16 at 0.9148 0.0611 0.3484; neighbours 1 Si at 1.62 Å, 1 Al at 1.77 Å, 1 Fe at 2.14 Å
O ×8 at 0.2507 0.0438 0.5000; neighbours 1 Si at 1.57 Å, 1 Al at 1.71 Å
O ×8 at 0.4221 0.1632 0.5000; neighbours 2 Si at 1.60 Å
O ×8 at 0.3148 0.1214 0.0000; neighbours 1 Si at 1.59 Å, 1 Al at 1.71 Å
Volume 391.1 Å³ per formula unit, formation energy −3.047 eV/atom